Relaxed crystal structures (computed, ±0.03 eV per atom)

Ce10Se14O
Space group I4_1/acd (No. 142), 200 atoms in the conventional cell
Cell: a = 15.667 Å, c = 20.702 Å
Ce ×32; neighbours 8 Se at 2.94–3.54 Å
Ce ×32; neighbours 1 O at 2.44 Å, 8 Se at 2.90–4.00 Å
Ce ×16; neighbours 8 Se at 2.96–3.17 Å
Se ×32; neighbours 6 Ce at 2.90–4.00 Å
Se ×32; neighbours 6 Ce at 3.00–3.54 Å
Se ×32; neighbours 5 Ce at 2.96–3.09 Å
Se ×16; neighbours 6 Ce at 2.96–3.17 Å
O ×8; neighbours 4 Ce at 2.44 Å
Volume 635.2 Å³ per formula unit, formation energy -59.38 eV per formula unit
Same arrangement of atoms: Pr10Se14O, Nd10Se14O, La10Se14O

AgGeO3
Space group Cmce (No. 64), 40 atoms in the conventional cell
Cell: a = 6.148 Å, b = 10.643 Å, c = 7.927 Å
Ag ×8; neighbours 4 O at 2.09 Å
Ge ×8; neighbours 4 O at 1.75–1.79 Å
O ×8; neighbours 1 Ge at 1.75 Å, 2 Ag at 2.09 Å
O ×8; neighbours 1 Ge at 1.75 Å, 2 Ag at 2.09 Å
O ×8; neighbours 2 Ge at 1.79 Å
Volume 64.8 Å³ per formula unit, formation energy -5.51 eV per formula unit